Polymorphs of Zr2Ir6B (computed, from a machine-learned potential, ±1.4 kcal/mol)

1) P4/mmm, 130.8 Å³ per formula unit, energy above the lowest 18.9 kcal/mol
   Zr: 12 Ir at 2.77–2.91 Å, 6 Zr at 3.78–4.16 Å
   B: 6 Ir at 2.03–2.07 Å
   Ir: 2 B at 2.03 Å, 8 Ir at 2.87–2.90 Å, 4 Zr at 2.91 Å
   Ir: 4 Zr at 2.77 Å, 8 Ir at 2.78–2.87 Å
   Ir: 1 B at 2.07 Å, 8 Ir at 2.78–2.90 Å, 4 Zr at 2.87 Å

2) Fm-3m, 129.7 Å³ per formula unit, energy above the lowest 0.0 kcal/mol
   Zr: 12 Ir at 2.84 Å, 6 Zr at 4.02 Å
   B: 6 Ir at 2.07 Å
   Ir: 1 B at 2.07 Å, 8 Ir at 2.75–2.93 Å, 4 Zr at 2.84 Å


Crystal structures (±5 kJ/mol per atom)

KTl
Space group Cmce (No. 64), 48 atoms in the conventional cell
Cell: a = 15.260 Å, b = 14.940 Å, c = 7.884 Å
K ×8 at 0.7500 0.7224 0.7500; neighbours 4 Tl at 3.58–3.68 Å, 10 K at 4.01–4.72 Å
K ×8 at 0.1793 0.5000 0.0000; neighbours 6 Tl at 3.57–3.88 Å, 8 K at 4.01–4.72 Å
K ×8 at 0.5000 0.1994 0.0707; neighbours 7 Tl at 3.56–4.05 Å, 8 K at 4.08–4.59 Å
Tl ×8 at 0.5000 0.5409 0.7805; neighbours 4 Tl at 3.03–3.05 Å, 5 K at 3.57–4.05 Å
Tl ×16 at 0.3855 0.6067 0.0688; neighbours 4 Tl at 3.03–3.49 Å, 6 K at 3.56–3.88 Å
Volume 74.9 Å³ per formula unit, formation energy -31 kJ/mol

---

KTl2
Space group Fd-3m (No. 227), 48 atoms in the conventional cell, origin choice 2
Cell: a = 11.980 Å
K ×16 at 0.5000 0.0000 0.0000; neighbours 6 Tl at 3.42 Å, 6 K at 4.24 Å
Tl ×32 at 0.7818 0.2818 0.2818; neighbours 3 Tl at 3.16 Å, 3 K at 3.42 Å
Volume 107.4 Å³ per formula unit, formation energy 25 kJ/mol

---

K3Tl
Space group I4/mmm (No. 139), 8 atoms in the conventional cell
Cell: a = 5.741 Å, c = 11.029 Å
K ×4 at 0.0000 0.5000 0.2500; neighbours 4 Tl at 3.98 Å, 8 K at 3.98–4.06 Å
K ×2 at 0.0000 0.0000 0.5000; neighbours 8 K at 3.98 Å, 4 Tl at 4.06 Å
Tl ×2 at 0.5000 0.5000 0.5000; neighbours 12 K at 3.98–4.06 Å
Volume 181.8 Å³ per formula unit, formation energy 7 kJ/mol

---

K49Tl108
Space group Pm-3 (No. 200), 157 atoms in the conventional cell
Cell: a = 16.946 Å
K ×12 at 0.5000 0.3791 0.1927; neighbours 12 Tl at 3.54–4.16 Å, 4 K at 3.74–4.10 Å
K ×12 at 0.7054 0.1377 0.0000; neighbours 10 Tl at 3.42–3.94 Å, 5 K at 3.76–4.67 Å
K ×8 at 0.3119 0.3119 0.3119; neighbours 4 K at 3.62–3.94 Å, 12 Tl at 3.64–3.86 Å
K ×8 at 0.1885 0.1885 0.8115; neighbours 4 K at 3.62–3.76 Å, 12 Tl at 3.66–3.97 Å
K ×3 at 0.0000 0.0000 0.5000; neighbours 14 Tl at 3.74–4.31 Å, 6 K at 4.19–4.60 Å
K ×6 at 0.5000 0.7284 0.0000; neighbours 10 Tl at 3.58–4.18 Å, 5 K at 3.74–4.60 Å
Tl ×24 at 0.6782 0.6646 0.9067; neighbours 6 Tl at 3.16–3.52 Å, 5 K at 3.54–3.73 Å
Tl ×12 at 0.0000 0.8446 0.3237; neighbours 6 Tl at 3.12–3.25 Å, 6 K at 3.55–3.98 Å
Tl ×24 at 0.8366 0.5921 0.1721; neighbours 6 Tl at 3.12–3.45 Å, 6 K at 3.42–4.31 Å
Tl ×12 at 0.6738 0.5000 0.8153; neighbours 7 Tl at 3.11–3.60 Å, 5 K at 3.59–4.00 Å
Tl ×6 at 0.5000 0.0000 0.5924; neighbours 8 Tl at 3.13–3.52 Å, 6 K at 4.16 Å
Tl ×6 at 0.7790 0.5000 0.0000; neighbours 9 Tl at 3.16–3.60 Å, 1 K at 3.74 Å
Tl ×12 at 0.8485 0.0000 0.0899; neighbours 6 Tl at 3.05–3.16 Å, 5 K at 3.48–3.69 Å
Tl ×12 at 0.4081 0.5000 0.6507; neighbours 6 Tl at 3.11–3.15 Å, 5 K at 3.64–3.70 Å
Volume 4866.1 Å³ per formula unit, formation energy -2271 kJ/mol

---

K8Tl11
Space group R-3c (No. 167), 114 atoms in the conventional cell
Cell: a = 9.804 Å, c = 50.081 Å
K ×36 at 0.0648 0.6945 0.0215; neighbours 7 Tl at 3.49–3.88 Å, 7 K at 3.99–4.81 Å
K ×12 at 0.0000 0.0000 0.0801; neighbours 9 Tl at 3.67–3.95 Å, 6 K at 4.29–4.46 Å
Tl ×36 at 0.6959 0.9917 0.2183; neighbours 4 Tl at 3.04–3.18 Å, 6 K at 3.51–3.91 Å
Tl ×18 at 0.7802 0.7802 0.2500; neighbours 6 Tl at 3.04–3.43 Å, 4 K at 3.49–3.95 Å
Tl ×12 at 0.0000 0.0000 0.1968; neighbours 6 Tl at 3.13–3.43 Å, 6 K at 3.76–3.80 Å
Volume 694.8 Å³ per formula unit, formation energy -307 kJ/mol

---

K6Tl17
Space group Cccm (No. 66), 184 atoms in the conventional cell
Cell: a = 16.398 Å, b = 23.140 Å, c = 15.149 Å
K ×8 at 0.2291 0.1556 0.5000; neighbours 10 Tl at 3.49–3.70 Å, 4 K at 4.32–4.42 Å
K ×8 at 0.7244 0.0284 0.5000; neighbours 9 Tl at 3.56–4.00 Å, 6 K at 3.94–4.53 Å
K ×8 at 0.0579 0.6646 0.5000; neighbours 14 Tl at 3.71–4.12 Å, 3 K at 4.17–4.26 Å
K ×16 at 0.2737 0.1649 0.7859; neighbours 10 Tl at 3.49–4.22 Å, 5 K at 3.95–4.53 Å
K ×8 at 0.2215 0.0000 0.7500; neighbours 9 Tl at 3.52–3.91 Å, 4 K at 3.94 Å
Tl ×16 at 0.4207 0.0491 0.8239; neighbours 8 Tl at 3.17–3.45 Å, 4 K at 3.61–3.79 Å
Tl ×4 at 0.0000 0.5000 0.5000; neighbours 8 Tl at 3.18–3.27 Å, 4 K at 3.74–3.93 Å
Tl ×8 at 0.0000 0.6643 0.7500; neighbours 8 Tl at 3.16–3.30 Å, 4 K at 3.75–3.90 Å
Tl ×4 at 0.0000 0.0000 0.7500; neighbours 8 Tl at 3.30–3.35 Å, 2 K at 3.63 Å
Tl ×16 at 0.3850 0.0866 0.6164; neighbours 7 Tl at 3.27–3.53 Å, 5 K at 3.49–3.91 Å
Tl ×16 at 0.9216 0.7779 0.8285; neighbours 9 Tl at 3.13–3.53 Å, 3 K at 3.53–3.71 Å
Tl ×16 at 0.9144 0.8765 0.6816; neighbours 9 Tl at 3.19–3.53 Å, 3 K at 3.60–3.77 Å
Tl ×8 at 0.9900 0.8201 0.5000; neighbours 10 Tl at 3.13–3.35 Å, 2 K at 3.64–3.77 Å
Tl ×16 at 0.8797 0.7372 0.6197; neighbours 6 Tl at 3.20–3.49 Å, 5 K at 3.49–4.22 Å
Tl ×16 at 0.9017 0.9174 0.8921; neighbours 9 Tl at 3.27–3.44 Å, 3 K at 3.52–3.81 Å
Tl ×8 at 0.9216 0.9559 0.5000; neighbours 8 Tl at 3.28–3.44 Å, 2 K at 3.57–3.64 Å
Tl ×8 at 0.1938 0.8086 0.5000; neighbours 6 Tl at 3.28–3.39 Å, 5 K at 3.55–4.12 Å
Volume 718.6 Å³ per formula unit, formation energy -274 kJ/mol

---

K8ZnTl10
Space group P4/nnc (No. 126), 38 atoms in the conventional cell, origin choice 2
Cell: a = 10.109 Å, c = 13.512 Å
K ×16 at 0.4557 0.8223 0.8941; neighbours 6 Tl at 3.46–3.85 Å, 8 K at 4.16–5.02 Å
Tl ×16 at 0.5087 0.8445 0.1596; neighbours 1 Zn at 2.89 Å, 3 Tl at 3.10–3.22 Å, 5 K at 3.46–3.85 Å
Tl ×4 at 0.2500 0.2500 0.9650; neighbours 1 Zn at 2.91 Å, 4 Tl at 3.11 Å, 4 K at 3.61 Å
Zn ×2 at 0.2500 0.2500 0.7500; neighbours 10 Tl at 2.89 Å
Volume 690.4 Å³ per formula unit, formation energy -301 kJ/mol

---

K3Tm
Space group P6_3/mmc (No. 194), 8 atoms in the conventional cell
Cell: a = 8.910 Å, c = 7.308 Å
K ×6 at 0.3398 0.1699 0.7500; neighbours 8 K at 4.37–4.54 Å, 4 Tm at 4.44–4.46 Å
Tm ×2 at 0.6667 0.3333 0.2500; neighbours 12 K at 4.44–4.46 Å
Volume 251.3 Å³ per formula unit, formation energy 125 kJ/mol